Polymorphs of Na3CoN2 (calculated, machine-learned potential, ±4 kJ/mol)

1) P1, 91.5 Å³ per formula unit, relative energy 11.4 kJ/mol; a = 9.053 Å, b = 9.106 Å, c = 9.367 Å, α = 102.4 °, β = 95.3 °, γ = 101.5 °
   Na: 3 to 5 N at 2.27–3.06 Å
   Co: 3 N at 1.71–1.94 Å, 0 to 1 Co at 2.32 Å
   N: 1 to 3 Co at 1.71–1.94 Å, 4 to 7 Na at 2.27–3.06 Å

2) C2/c, 97.8 Å³ per formula unit, relative energy 0.0 kJ/mol; a = 11.086 Å, b = 11.089 Å, c = 8.436 Å, β = 131.0 °
   Na: 2 to 4 N at 2.40–2.59 Å
   Co: 2 N at 1.66 Å
   N: 1 Co at 1.66 Å, 5 Na at 2.40–2.59 Å

Polymorphs of Na3CoN6O12 (±14 kJ/mol)

1) R-3m, 255.1 Å³ per formula unit, energy above the lowest 2.4 kJ/mol; a = 7.765 Å, c = 14.653 Å
   N (0.877, 0.123, 0.927): 2 O at 1.23 Å, 1 Co at 1.97 Å
   O (0.877, 0.754, 0.843): 1 N at 1.23 Å, 2 Na at 2.29–2.83 Å
   O (0.536, 0.464, 0.699): 1 N at 1.24 Å, 2 Na at 2.29–2.64 Å
   Na (0.667, 0.333, 0.069): 6 O at 2.29 Å
   Na (0.667, 0.333, 0.833): 12 O at 2.64–2.83 Å
   Co (0.333, 0.667, 0.667): 6 N at 1.97 Å
2) R-3, 253.2 Å³ per formula unit, energy above the lowest 0.0 kJ/mol; a = 7.729 Å, c = 14.682 Å
   Na (0.333, 0.667, 0.403): 6 O at 2.31 Å
   Na (0.333, 0.667, 0.167): 12 O at 2.60–2.87 Å
   Co (0.000, 0.000, 0.000): 6 N at 1.96 Å
   N (0.529, 0.440, 0.260): 2 O at 1.23 Å, 1 Co at 1.96 Å
   O (0.169, 0.927, 0.155): 1 N at 1.23 Å, 2 Na at 2.31–2.87 Å
   O (0.209, 0.408, 0.035): 1 N at 1.24 Å, 2 Na at 2.32–2.60 Å